## Relaxed crystal structure (computed, ±0.03 eV per atom)

RbV3Se2O12
Space group P6_3 (No. 173), 36 atoms in the conventional cell
Cell: a = 7.099 Å, c = 11.364 Å
Rb ×2; neighbours 18 O at 3.06–3.68 Å
V ×6; neighbours 6 O at 1.65–2.16 Å
Se ×2; neighbours 3 O at 1.70 Å
Se ×2; neighbours 3 O at 1.70 Å
O ×6; neighbours 2 V at 1.65–2.16 Å, 1 Rb at 3.06 Å
O ×6; neighbours 2 V at 1.65–2.15 Å, 2 Rb at 3.51–3.62 Å
O ×6; neighbours 1 Se at 1.70 Å, 1 V at 1.97 Å, 2 Rb at 3.51–3.68 Å
O ×6; neighbours 1 Se at 1.70 Å, 1 V at 1.92 Å, 1 Rb at 3.12 Å
Volume 248.0 Å³ per formula unit, formation energy -34.39 eV per formula unit

## Crystal structures of Rb2SeO4 (±1.1 kcal/mol)

1) Pnma, 128.8 Å³ per formula unit, energy above the lowest 0.0 kcal/mol
   Rb: 9 O at 2.84–3.32 Å
   Rb: 11 O at 2.80–3.73 Å
   Se: 4 O at 1.63 Å
   O: 1 Se at 1.64 Å, 5 Rb at 2.84–3.28 Å
   O: 1 Se at 1.64 Å, 5 Rb at 2.88–3.32 Å
   O: 1 Se at 1.63 Å, 5 Rb at 2.80–3.73 Å

2) Cc, 156.8 Å³ per formula unit, energy above the lowest 93.0 kcal/mol
   Rb: 7 O at 2.81–2.95 Å
   Rb: 7 O at 2.83–2.99 Å
   Se: 2 O at 1.68 Å
   O: 1 Se at 1.68 Å, 3 Rb at 2.88–2.92 Å
   O: 1 Se at 1.68 Å, 3 Rb at 2.92–2.95 Å
   O: 1 O at 1.34 Å, 4 Rb at 2.81–2.96 Å
   O: 1 O at 1.34 Å, 4 Rb at 2.83–2.99 Å

3) Ama2, 138.3 Å³ per formula unit, energy above the lowest 3.7 kcal/mol
   Rb: 6 O at 2.83–2.85 Å
   Rb: 10 O at 2.88–3.64 Å
   Se: 4 O at 1.63 Å
   O: 1 Se at 1.64 Å, 4 Rb at 2.85–3.14 Å
   O: 1 Se at 1.64 Å, 4 Rb at 2.83–3.24 Å
   O: 1 Se at 1.63 Å, 4 Rb at 2.84–3.64 Å

## Relaxed crystal structure (±0.7 kcal/mol per atom)

RbVSe2
Space group Fddd (No. 70), 64 atoms in the conventional cell, origin choice 2
Cell: a = 5.745 Å, b = 13.443 Å, c = 24.349 Å
Rb ×16 at 0.3750 0.3750 0.0513
V ×8 at 0.8750 0.3750 0.3750
V ×8 at 0.3750 0.3750 0.3750
Se ×32 at 0.3743 0.0245 0.0708
Volume 117.5 Å³ per formula unit, formation energy -98 kcal/mol

## Mixtures of solids and their lowest-energy products at 0 K

Rb2Se + Lu2Se3 → 2 RbLuSe2
Formation energies (kcal/mol): Rb2Se -86; Lu2Se3 -244; RbLuSe2 -183.
ΔE = 2×(-183) − 1×(-86) − 1×(-244) = -36 ± 6 kcal/mol

NdN + Lu → Nd + LuN
Formation energies (kcal/mol): NdN -72.8; Lu 0.0; Nd 0.0; LuN -92.4.
ΔE = 1×(0.0) + 1×(-92.4) − 1×(-72.8) − 1×(0.0) ≈ -20 ± 6 kcal/mol

5 Gd2O3 + 7 MoO2 → 3 Gd2MoO6 + Gd4Mo4O11
Formation energies (kcal/mol): Gd2O3 -439.6; MoO2 -140.5; Gd2MoO6 -653.4; Gd4Mo4O11 -1274.5.
ΔE = 3×(-653.4) + 1×(-1274.5) − 5×(-439.6) − 7×(-140.5) ≈ -53 ± 15 kcal/mol

TaBr5 + AlBr3: no products of lower energy found

WBr6 + MgBr2: no products of lower energy found

OsTe2 + IrTe2: no products of lower energy found

NiSe + Y2Se3: no products of lower energy found

ThO2 + Cr: no products of lower energy found

## Reactions of solids, 0 K

3 Rb2Se + Al2Te3 = 3 Rb2Te + Al2Se3
Formation energies (kJ/mol): Rb2Se -362; Al2Te3 -273; Rb2Te -340; Al2Se3 -508.
ΔE = 3×(-340) + 1×(-508) − 3×(-362) − 1×(-273) = -169 ± 40 kJ/mol

3 CdS + 2 AlI3 = 3 CdI2 + Al2S3
Formation energies (kJ/mol): CdS -155; AlI3 -303; CdI2 -206; Al2S3 -638.
ΔE = 3×(-206) + 1×(-638) − 3×(-155) − 2×(-303) = -185 ± 30 kJ/mol

3 Li2O + Sc2Te3 = 3 Li2Te + Sc2O3
Formation energies (kJ/mol): Li2O -601.0; Sc2Te3 -690.5; Li2Te -347.7; Sc2O3 -1922.5.
ΔE = 3×(-347.7) + 1×(-1922.5) − 3×(-601.0) − 1×(-690.5) ≈ -472 ± 40 kJ/mol

Na2S + MgO = Na2O + MgS
Formation energies (kJ/mol): Na2S -372; MgO -604; Na2O -414; MgS -337.
ΔE = 1×(-414) + 1×(-337) − 1×(-372) − 1×(-604) = 225 ± 11 kJ/mol

3 SrCl2 + 2 NdN = Sr3N2 + 2 NdCl3
Formation energies (kJ/mol): SrCl2 -837.4; NdN -304.8; Sr3N2 -286.0; NdCl3 -1037.6.
ΔE = 1×(-286.0) + 2×(-1037.6) − 3×(-837.4) − 2×(-304.8) ≈ 761 ± 40 kJ/mol

2 KF + Cs2S = K2S + 2 CsF
Formation energies (kJ/mol): KF -568; Cs2S -361; K2S -363; CsF -555.
ΔE = 1×(-363) + 2×(-555) − 2×(-568) − 1×(-361) = 24 ± 15 kJ/mol

MgCl2 + SrBr2 = MgBr2 + SrCl2
Formation energies (kJ/mol): MgCl2 -643.6; SrBr2 -710.1; MgBr2 -512.0; SrCl2 -837.4.
ΔE = 1×(-512.0) + 1×(-837.4) − 1×(-643.6) − 1×(-710.1) ≈ 4 ± 4 kJ/mol

2 AgCl + SrO = Ag2O + SrCl2
Formation energies (kJ/mol): AgCl -127.5; SrO -593.2; Ag2O -34.8; SrCl2 -837.4.
ΔE = 1×(-34.8) + 1×(-837.4) − 2×(-127.5) − 1×(-593.2) ≈ -24 ± 10 kJ/mol

3 SrBr2 + 2 AlI3 = 3 SrI2 + 2 AlBr3
Formation energies (kJ/mol): SrBr2 -710; AlI3 -303; SrI2 -568; AlBr3 -497.
ΔE = 3×(-568) + 2×(-497) − 3×(-710) − 2×(-303) = 38 ± 12 kJ/mol

Be3N2 + 2 GaCl3 = 3 BeCl2 + 2 GaN
Formation energies (kJ/mol): Be3N2 -601.0; GaCl3 -522.1; BeCl2 -500.8; GaN -131.9.
ΔE = 3×(-500.8) + 2×(-131.9) − 1×(-601.0) − 2×(-522.1) ≈ -121 ± 40 kJ/mol

## Rb selenides (±3 kJ/mol per atom of the compound)

| compound | Se per Rb | formation energy per Rb (kJ/mol) | formation energy per Se (kJ/mol) |
| --- | --- | --- | --- |
| Rb2Se | 0.50 | -181 | -362 |
| RbSe | 1.00 | -216 | -216 |
| Rb2Se3 | 1.50 | -232 | -155 |
| Rb2Se5 | 2.50 | -236 | -95 |

Rb2Se + Se -> 2 RbSe: -71 ± 15 kJ/mol, or -71 per Se
2 RbSe + Se → Rb2Se3: -31 ± 18 kJ/mol, or -31 per Se
Rb2Se3 + 2 Se → Rb2Se5: -9 ± 30 kJ/mol, or -5 per Se

## Reactions of solids, 0 K

3 Rb2Se + Y2Te3 -> 3 Rb2Te + Y2Se3   -182 ± 40 kJ/mol
3 BeI2 + Ga2S3 -> 3 BeS + 2 GaI3   -174 ± 30 kJ/mol
3 Na2Te + 2 ScCl3 -> 6 NaCl + Sc2Te3   -301 ± 50 kJ/mol
3 BeBr2 + Y2Se3 -> 3 BeSe + 2 YBr3   -155 ± 40 kJ/mol
Cs2Te + SrSe -> Cs2Se + SrTe   50 ± 14 kJ/mol
3 MgI2 + Ga2S3 -> 3 MgS + 2 GaI3   61 ± 30 kJ/mol
2 Sc2O3 + 3 HfTe2 -> 2 Sc2Te3 + 3 HfO2   -43 ± 60 kJ/mol
2 SrSe + HfTe2 -> 2 SrTe + HfSe2   -19 ± 20 kJ/mol
3 Na2S + 2 AlCl3 -> 6 NaCl + Al2S3   -579 ± 40 kJ/mol
2 Na3N + Al2O3 -> 3 Na2O + 2 AlN   -344 ± 40 kJ/mol

Rb2Se + SrCl2 -> 2 RbCl + SrSe   −133 ± 17 kJ/mol
3 SrTe + Lu2Se3 -> 3 SrSe + Lu2Te3   53 ± 30 kJ/mol

## Mixtures of solids and their lowest-energy products at 0 K

Rb2Se + Rh2Se3: no products of lower energy found
AgF + SrF2: no products of lower energy found
2 PuS2 + Sn → Pu2S3 + SnS   -108 ± 60 kJ/mol
TbN + Gd: no products of lower energy found
3 TiCl4 + 4 Dy → 3 Ti + 4 DyCl3   -1567 ± 40 kJ/mol
La2O3 + Ac2O3: no products of lower energy found
Ag2O + Be → 2 Ag + BeO   -576 ± 8 kJ/mol
3 TiO2 + 4 Sc → 3 Ti + 2 Sc2O3   -999 ± 20 kJ/mol
TcO2 + 4 EuO → Tc + 2 Eu2O3   -501 ± 20 kJ/mol
PbF2 + 2 Na → Pb + 2 NaF   -481 ± 10 kJ/mol

## Median bond lengths in relaxed crystals

Rb(I)–Se: neighbours 6; average length, median 3.43 Å; average length, middle 80% 3.37–3.65 Å; crystals 6; example RbLiSe.